Relaxed crystal structures (computed, ±0.03 eV per atom)

### CsZnPO4
Space group P2_1/c (No. 14), 56 atoms in the conventional cell
Cell: a = 9.187 Å, b = 5.435 Å, c = 18.307 Å, β = 90.38 °
Cs ×4; neighbours 13 O at 3.06–3.98 Å
Cs ×4; neighbours 10 O at 2.99–3.65 Å
Zn ×4; neighbours 4 O at 1.94 Å
Zn ×4; neighbours 4 O at 1.92–1.95 Å
P ×4; neighbours 4 O at 1.52–1.54 Å
P ×4; neighbours 4 O at 1.53 Å
O ×4; neighbours 1 P at 1.53 Å, 1 Zn at 1.94 Å, 2 Cs at 3.01–3.20 Å
O ×4; neighbours 1 P at 1.54 Å, 1 Zn at 1.93 Å, 3 Cs at 3.10–3.65 Å
O ×4; neighbours 1 P at 1.52 Å, 1 Zn at 1.92 Å, 3 Cs at 3.18–3.54 Å
O ×4; neighbours 1 P at 1.53 Å, 1 Zn at 1.94 Å, 3 Cs at 3.11–3.65 Å
O ×4; neighbours 1 P at 1.54 Å, 1 Zn at 1.93 Å, 4 Cs at 2.99–3.98 Å
O ×4; neighbours 1 P at 1.54 Å, 1 Zn at 1.95 Å, 3 Cs at 3.01–3.59 Å
O ×4; neighbours 1 P at 1.54 Å, 1 Zn at 1.94 Å, 3 Cs at 3.06–3.83 Å
O ×4; neighbours 1 P at 1.54 Å, 1 Zn at 1.95 Å, 2 Cs at 3.06–3.20 Å
Volume 114.3 Å³ per formula unit, formation energy -17.30 eV per formula unit

---

### CsZn3P3O12
Space group P-1 (No. 2), 38 atoms in the conventional cell
Cell: a = 5.163 Å, b = 8.097 Å, c = 14.725 Å, α = 96.11 °, β = 91.55 °, γ = 107.86 °
Cs ×2; neighbours 13 O at 3.09–4.04 Å
Zn ×2; neighbours 4 O at 1.89–1.97 Å
Zn ×2; neighbours 4 O at 1.89–2.00 Å
Zn ×2; neighbours 4 O at 1.90–2.02 Å
P ×2; neighbours 4 O at 1.52–1.58 Å
P ×2; neighbours 4 O at 1.50–1.57 Å
P ×2; neighbours 4 O at 1.51–1.59 Å
O ×2; neighbours 1 P at 1.52 Å, 1 Zn at 1.89 Å, 2 Cs at 3.35–3.78 Å
O ×2; neighbours 1 P at 1.58 Å, 2 Zn at 1.97–2.00 Å
O ×2; neighbours 1 P at 1.55 Å, 2 Zn at 1.97–2.02 Å
O ×2; neighbours 1 P at 1.51 Å, 1 Zn at 1.95 Å, 1 Cs at 3.37 Å
O ×2; neighbours 1 P at 1.52 Å, 1 Zn at 1.92 Å, 1 Cs at 3.23 Å
O ×2; neighbours 1 P at 1.51 Å, 1 Zn at 1.89 Å, 1 Cs at 3.50 Å
O ×2; neighbours 1 P at 1.52 Å, 1 Zn at 2.00 Å, 2 Cs at 3.22–3.25 Å
O ×2; neighbours 1 P at 1.50 Å, 1 Zn at 1.95 Å, 2 Cs at 3.21–3.61 Å
O ×2; neighbours 1 P at 1.52 Å, 1 Zn at 1.90 Å, 1 Cs at 3.35 Å
O ×2; neighbours 1 P at 1.53 Å, 1 Zn at 1.92 Å, 1 Cs at 3.23 Å
O ×2; neighbours 1 P at 1.57 Å, 1 Cs at 3.09 Å
O ×2; neighbours 1 P at 1.59 Å, 1 Cs at 4.04 Å
Volume 290.7 Å³ per formula unit, formation energy -39.99 eV per formula unit